# Relaxed crystal structures (calculated, machine-learned potential, ±5 kJ/mol per atom)

### Mg2InMo3S8
Space group R3m (No. 160), 42 atoms in the conventional cell
Cell: a = 7.008 Å, c = 19.026 Å
Mg ×3 at 0.6667 0.3333 0.1927; neighbours 4 S at 2.45–2.50 Å
Mg ×3 at 0.0000 0.0000 0.1161; neighbours 4 S at 2.32–2.44 Å
In ×3 at 0.3333 0.6667 0.1835; neighbours 6 S at 2.53–2.64 Å
Mo ×9 at 0.1381 0.2761 0.3318; neighbours 6 S at 2.36–2.66 Å
S ×3 at 0.6667 0.3333 0.0616; neighbours 1 Mg at 2.50 Å, 3 Mo at 2.66 Å
S ×9 at 0.1838 0.3677 0.0824; neighbours 1 Mg at 2.32 Å, 2 Mo at 2.37 Å, 1 In at 2.64 Å
S ×9 at 0.4992 0.5008 0.2641; neighbours 1 Mg at 2.45 Å, 1 In at 2.53 Å, 2 Mo at 2.56 Å
S ×3 at 0.0000 0.0000 0.2445; neighbours 3 Mo at 2.36 Å, 1 Mg at 2.44 Å
Volume 269.7 Å³ per formula unit, formation energy −1291 kJ/mol

---

### Mg3In2N4
Space group C2/c (No. 15), 36 atoms in the conventional cell
Cell: a = 9.465 Å, b = 8.628 Å, c = 5.565 Å, β = 91.96 °
Mg ×8 at 0.1186 0.8931 0.0957; neighbours 5 N at 2.15–2.52 Å
Mg ×4 at 0.5000 0.2060 0.7500; neighbours 4 N at 2.07–2.16 Å
In ×8 at 0.3260 0.8805 0.6419; neighbours 4 N at 2.13–2.28 Å
N ×8 at 0.6011 0.3502 0.4880; neighbours 4 Mg at 2.15–2.30 Å, 2 In at 2.23–2.28 Å
N ×8 at 0.3415 0.8848 0.0266; neighbours 3 Mg at 2.07–2.52 Å, 2 In at 2.13 Å
Volume 113.5 Å³ per formula unit, formation energy −275 kJ/mol

---

### NaMgIn2
Space group Fm-3m (No. 225), 16 atoms in the conventional cell
Cell: a = 7.236 Å
Na ×4 at 0.0000 0.0000 0.5000; neighbours 8 In at 3.13 Å, 6 Mg at 3.62 Å
Mg ×4 at 0.5000 0.0000 0.5000; neighbours 8 In at 3.13 Å, 6 Na at 3.62 Å
In ×8 at 0.7500 0.7500 0.2500; neighbours 4 Na at 3.13 Å, 4 Mg at 3.13 Å
Volume 94.7 Å³ per formula unit, formation energy −38 kJ/mol


# Isostructural MgJIn, J = Pr, Nd, Gd, Dy, Ho, Er, Tm and Lu, P-62m (No. 189) (±0.05 eV/atom)

compound	a (Å)	c (Å)	volume per formula unit (Å³)	J–In distance (Å)	energy of formation (eV/atom)
MgPrIn	7.677	4.712	80.2	3.28	-0.512
MgNdIn	7.639	4.695	79.1	3.27	-0.510
MgGdIn	7.529	4.648	76.1	3.22	-0.490
MgDyIn	7.482	4.605	74.4	3.20	-0.485
MgHoIn	7.457	4.592	73.7	3.19	-0.481
MgErIn	7.440	4.578	73.2	3.18	-0.471
MgTmIn	7.427	4.576	72.9	3.17	-0.459
MgLuIn	7.355	4.570	71.4	3.15	-0.417


# Isostructural MgX2In, X = Ce, Nd, Sm, Gd, Ho and Lu, Fm-3m (No. 225) (±5 kJ/mol per atom)

| compound | a (Å) | volume per formula unit (Å³) | X–In distance (Å) | energy of formation (kJ/mol) |
| --- | --- | --- | --- | --- |
| MgCe2In | 7.743 | 116.1 | 3.35 | -144 |
| MgNd2In | 7.645 | 111.7 | 3.31 | -157 |
| MgSm2In | 7.586 | 109.1 | 3.28 | -156 |
| MgGd2In | 7.522 | 106.4 | 3.26 | -153 |
| MgHo2In | 7.408 | 101.6 | 3.21 | -153 |
| MgLu2In | 7.304 | 97.4 | 3.16 | -128 |